# Crystal structures of Mg3Pm (computed, ±3 kJ/mol)

1) Fm-3m, 98.6 Å³ per formula unit, energy above the lowest 0.0 kJ/mol
   Pm: 14 Mg at 3.18–3.67 Å
   Mg: 8 Mg at 3.18 Å, 6 Pm at 3.67 Å
   Mg: 4 Mg at 3.18 Å, 4 Pm at 3.18 Å

2) P6_3/mmc, 101.7 Å³ per formula unit, energy above the lowest 8.1 kJ/mol
   Pm: 12 Mg at 3.27–3.36 Å, 6 Pm at 4.67 Å
   Mg: 8 Mg at 3.21–3.45 Å, 4 Pm at 3.27–3.36 Å